# Relaxed crystal structures (computed, from a machine-learned potential, ±0.05 eV per atom)

NaNdH2CP2O7
Space group P2_1/c (No. 14), 56 atoms in the conventional cell
Cell: a = 6.765 Å, b = 15.201 Å, c = 6.630 Å, β = 91.88 °
Na ×4 at 0.2000 0.9776 0.1431; neighbours 5 O at 2.29–2.44 Å
Nd ×4 at 0.6616 0.8973 0.4075; neighbours 8 O at 2.30–2.69 Å
P ×4 at 0.8300 0.0890 0.3617; neighbours 3 O at 1.51–1.55 Å, 1 C at 1.80 Å
P ×4 at 0.5117 0.8402 0.9037; neighbours 3 O at 1.52 Å, 1 C at 1.81 Å
H ×4 at 0.7024 0.2339 0.3314; neighbours 1 C at 1.09 Å
H ×4 at 0.8325 0.2030 0.1175; neighbours 1 C at 1.09 Å
C ×4 at 0.7239 0.1805 0.2247; neighbours 2 H at 1.09 Å, 2 P at 1.80 Å
O ×4 at 0.6350 0.8963 0.7661; neighbours 1 P at 1.52 Å, 1 Na at 2.29 Å, 1 Nd at 2.39 Å
O ×4 at 0.8630 0.0132 0.2137; neighbours 1 P at 1.53 Å, 2 Na at 2.39 Å, 1 Nd at 2.59 Å
O ×4 at 0.4713 0.8882 0.1005; neighbours 1 P at 1.53 Å, 1 Na at 2.31 Å, 1 Nd at 2.38 Å
O ×4 at 0.0141 0.1215 0.4722; neighbours 1 P at 1.51 Å, 1 Nd at 2.33 Å
O ×4 at 0.6782 0.0552 0.5139; neighbours 1 P at 1.55 Å, 1 Na at 2.44 Å, 2 Nd at 2.48–2.50 Å
O ×4 at 0.6050 0.7506 0.9468; neighbours 1 P at 1.52 Å, 1 Nd at 2.30 Å
O ×4 at 0.8910 0.8213 0.1329; neighbours 1 Nd at 2.69 Å
Volume 170.3 Å³ per formula unit, formation energy -27.25 eV per formula unit

---

P2O5
Space group Cc (No. 9), 56 atoms in the conventional cell
Cell: a = 16.607 Å, b = 8.651 Å, c = 6.022 Å, β = 107.34 °
P ×4 at 0.1142 0.6005 0.2555; neighbours 3 O at 1.64–1.67 Å, 1 P at 2.41 Å
P ×4 at 0.9592 0.7496 0.9767; neighbours 3 O at 1.64–1.68 Å
P ×4 at 0.1163 0.8783 0.2812; neighbours 3 O at 1.64–1.66 Å, 1 P at 2.41 Å
P ×4 at 0.8288 0.2075 0.9275; neighbours 4 O at 1.59–1.67 Å
O ×4 at 0.8087 0.5187 0.2658; neighbours 1 O at 1.34 Å
O ×4 at 0.0961 0.7322 0.4358; neighbours 2 P at 1.66 Å
O ×4 at 0.9121 0.6812 0.5541; neighbours 1 O at 1.46 Å, 1 P at 1.67 Å
O ×4 at 0.9720 0.2162 0.2153; neighbours 1 O at 1.46 Å, 1 P at 1.68 Å
O ×4 at 0.8710 0.0750 0.8176; neighbours 1 P at 1.59 Å
O ×4 at 0.1583 0.2549 0.6505; neighbours 2 P at 1.66 Å
O ×4 at 0.7738 0.0568 0.7975; neighbours 1 P at 1.65 Å
O ×4 at 0.7774 0.6622 0.2387; neighbours 1 O at 1.34 Å, 1 P at 1.65 Å
O ×4 at 0.0212 0.4009 0.5612; neighbours 2 P at 1.64 Å
O ×4 at 0.0226 0.8928 0.0905; neighbours 2 P at 1.64 Å
Volume 103.2 Å³ per formula unit, formation energy -6.18 eV per formula unit

---

Mo2C14P4NSCl4
Space group P-1 (No. 2), 52 atoms in the conventional cell
Cell: a = 6.954 Å, b = 8.738 Å, c = 14.148 Å, α = 85.47 °, β = 89.29 °, γ = 81.68 °
Mo ×2 at 0.7302 0.0622 0.7148; neighbours 1 C at 1.94 Å, 1 S at 2.29 Å, 1 N at 2.33 Å, 2 Cl at 2.40 Å, 2 P at 2.54–3.25 Å, 1 Mo at 2.85 Å
Mo ×2 at 0.4932 0.1324 0.8756; neighbours 1 C at 2.00 Å, 1 S at 2.33 Å, 4 Cl at 2.35–2.59 Å, 1 Mo at 2.85 Å
P ×2 at 0.9760 0.1709 0.6039; neighbours 2 C at 1.77–1.93 Å, 1 Mo at 2.54 Å
P ×2 at 0.5766 0.3303 0.5493; neighbours 3 C at 1.83–1.90 Å, 1 Mo at 3.25 Å
P ×2 at 0.7741 0.2462 0.0779; neighbours 3 C at 1.86–1.94 Å, 1 Cl at 2.22 Å
P ×2 at 0.2437 0.3649 0.7075; neighbours 3 C at 1.73–1.82 Å
C ×2 at 0.1141 0.1166 0.8085; neighbours 1 N at 1.17 Å, 1 C at 1.39 Å
C ×2 at 0.2555 0.2146 0.7996; neighbours 1 C at 1.39 Å, 1 P at 1.77 Å, 1 Mo at 2.00 Å
C ×2 at 0.0813 0.3604 0.6164; neighbours 1 C at 1.43 Å, 2 P at 1.73–1.93 Å
C ×2 at 0.9836 0.4367 0.5335; neighbours 3 C at 1.43–1.45 Å
C ×2 at 0.8399 0.3316 0.5390; neighbours 1 C at 1.45 Å, 2 P at 1.77–1.84 Å
C ×2 at 0.5459 0.2079 0.4529; neighbours 2 C at 1.38 Å, 1 P at 1.83 Å
C ×2 at 0.5238 0.0752 0.5110; neighbours 3 C at 1.39–1.46 Å
C ×2 at 0.5705 0.1246 0.6033; neighbours 1 C at 1.46 Å, 1 P at 1.90 Å, 1 Mo at 1.94 Å
C ×2 at 0.7872 0.4195 0.1519; neighbours 2 C at 1.35–1.37 Å, 1 P at 1.92 Å
C ×2 at 0.8857 0.4382 0.0687; neighbours 2 C at 1.32–1.37 Å, 1 P at 1.94 Å
C ×2 at 0.9356 0.3509 0.9981; neighbours 1 C at 1.32 Å, 1 P at 1.86 Å
C ×2 at 0.4130 0.7372 0.6380; neighbours 2 C at 1.22–1.38 Å
C ×2 at 0.2609 0.5470 0.7588; neighbours 2 C at 1.35–1.40 Å, 1 P at 1.82 Å
C ×2 at 0.3477 0.6507 0.6981; neighbours 2 C at 1.22–1.40 Å
S ×2 at 0.6654 0.2955 0.7805; neighbours 2 Mo at 2.29–2.33 Å
N ×2 at 0.0017 0.0287 0.8138; neighbours 1 C at 1.17 Å, 1 Mo at 2.33 Å
Cl ×2 at 0.7342 0.9695 0.9960; neighbours 2 Mo at 2.58 Å
Cl ×2 at 0.8882 0.8291 0.6509; neighbours 1 Mo at 2.41 Å
Cl ×2 at 0.5463 0.8929 0.8074; neighbours 2 Mo at 2.35–2.40 Å
Cl ×2 at 0.4974 0.3236 0.0004; neighbours 1 P at 2.22 Å, 1 Mo at 2.53 Å
Volume 424.0 Å³ per formula unit, formation energy 14.29 eV per formula unit

---

YBrO
Space group R-3m (No. 166), 18 atoms in the conventional cell
Cell: a = 3.807 Å, c = 29.651 Å
Y ×6 at 0.0000 0.0000 0.7144; neighbours 4 O at 2.27 Å, 3 Br at 2.91 Å
Br ×6 at 0.0000 0.0000 0.8878; neighbours 3 Y at 2.91 Å
O ×6 at 0.6667 0.3333 0.9713; neighbours 4 Y at 2.27 Å
Volume 62.0 Å³ per formula unit, formation energy -9.89 eV per formula unit

---

YAl3Si15N24
Space group P1 (No. 1), 86 atoms in the conventional cell
Cell: a = 7.797 Å, b = 7.823 Å, c = 17.029 Å, α = 90.19 °, β = 90.12 °, γ = 119.80 °
Y: neighbours 10 N at 2.28–3.13 Å
Al: neighbours 4 N at 1.79–1.93 Å
Si: neighbours 4 N at 1.67–1.82 Å
N: neighbours 1 to 3 Si at 1.67–1.82 Å, 0 to 1 Y at 2.28–3.13 Å, 0 to 2 Al at 1.79–1.93 Å
Volume 450.6 Å³ per formula unit, formation energy -56.45 eV per formula unit

---

K8MgMn4O16
Space group P1 (No. 1), 29 atoms in the conventional cell
Cell: a = 5.734 Å, b = 8.163 Å, c = 10.234 Å, α = 90.60 °, β = 90.36 °, γ = 92.06 °
K ×1 at 0.3067 0.2766 0.1301; neighbours 8 O at 2.75–3.38 Å
K ×1 at 0.7682 0.4993 0.2928; neighbours 7 O at 2.61–2.88 Å
K ×1 at 0.7800 0.1177 0.5662; neighbours 8 O at 2.61–3.34 Å
K ×1 at 0.7405 0.0070 0.2264; neighbours 6 O at 2.64–2.80 Å
K ×1 at 0.1965 0.9660 0.7917; neighbours 8 O at 2.59–3.24 Å
K ×1 at 0.1907 0.7953 0.3986; neighbours 8 O at 2.72–3.25 Å
K ×1 at 0.0968 0.5263 0.6851; neighbours 8 O at 2.62–2.92 Å
K ×1 at 0.7000 0.7440 0.9165; neighbours 9 O at 2.60–3.33 Å
Mg ×1 at 0.4554 0.2901 0.7809; neighbours 4 O at 1.93–2.05 Å
Mn ×1 at 0.2242 0.7464 0.0730; neighbours 4 O at 1.64–1.66 Å
Mn ×1 at 0.6563 0.7173 0.5714; neighbours 4 O at 1.63–1.67 Å
Mn ×1 at 0.2869 0.2604 0.4463; neighbours 4 O at 1.67–1.76 Å
Mn ×1 at 0.8610 0.2789 0.9181; neighbours 4 O at 1.65–1.74 Å
O ×1 at 0.3453 0.9342 0.0707; neighbours 1 Mn at 1.66 Å, 4 K at 2.80–3.04 Å
O ×1 at 0.3958 0.6178 0.1455; neighbours 1 Mn at 1.64 Å, 4 K at 2.81–3.21 Å
O ×1 at 0.6757 0.7934 0.4214; neighbours 1 Mn at 1.67 Å, 5 K at 2.68–3.06 Å
O ×1 at 0.5386 0.2344 0.3669; neighbours 1 Mn at 1.68 Å, 4 K at 2.61–2.79 Å
O ×1 at 0.6908 0.5200 0.5651; neighbours 1 Mn at 1.63 Å, 3 K at 2.62–3.34 Å
O ×1 at 0.8737 0.8027 0.6601; neighbours 1 Mn at 1.67 Å, 5 K at 2.60–3.25 Å
O ×1 at 0.9712 0.7490 0.1509; neighbours 1 Mn at 1.66 Å, 4 K at 2.64–2.85 Å
O ×1 at 0.8280 0.2738 0.0779; neighbours 1 Mn at 1.65 Å, 4 K at 2.70–3.04 Å
O ×1 at 0.1820 0.6899 0.9184; neighbours 1 Mn at 1.66 Å, 4 K at 2.61–2.99 Å
O ×1 at 0.1517 0.2809 0.8753; neighbours 1 Mn at 1.73 Å, 1 Mg at 2.00 Å, 3 K at 2.72–2.83 Å
O ×1 at 0.0960 0.1185 0.3836; neighbours 1 Mn at 1.68 Å, 4 K at 2.61–3.14 Å
O ×1 at 0.1873 0.4477 0.4233; neighbours 1 Mn at 1.67 Å, 4 K at 2.79–3.38 Å
O ×1 at 0.4074 0.7699 0.6354; neighbours 1 Mn at 1.64 Å, 4 K at 2.59–3.33 Å
O ×1 at 0.3240 0.2235 0.6142; neighbours 1 Mn at 1.76 Å, 1 Mg at 1.93 Å, 4 K at 2.83–3.24 Å
O ×1 at 0.7110 0.4362 0.8493; neighbours 1 Mn at 1.72 Å, 1 Mg at 1.98 Å, 2 K at 2.60–2.87 Å
O ×1 at 0.6946 0.1247 0.8395; neighbours 1 Mn at 1.74 Å, 1 Mg at 2.05 Å, 4 K at 2.84–3.24 Å
Volume 478.6 Å³ per formula unit, formation energy -51.96 eV per formula unit

---

NiGd2PtO6
Space group P2_1/c (No. 14), 20 atoms in the conventional cell
Cell: a = 5.304 Å, b = 5.717 Å, c = 9.273 Å, β = 124.83 °
Gd ×4 at 0.2272 0.0763 0.2496; neighbours 9 O at 2.26–3.22 Å
Ni ×2 at 0.0000 0.5000 0.0000; neighbours 6 O at 2.02–2.07 Å
Pt ×2 at 0.5000 0.5000 0.5000; neighbours 6 O at 2.01–2.03 Å
O ×4 at 0.3660 0.4592 0.2505; neighbours 1 Pt at 2.01 Å, 1 Ni at 2.02 Å, 3 Gd at 2.26–3.22 Å
O ×4 at 0.2607 0.8024 0.4431; neighbours 1 Pt at 2.03 Å, 1 Ni at 2.07 Å, 3 Gd at 2.31–2.67 Å
O ×4 at 0.1329 0.3085 0.4445; neighbours 1 Pt at 2.03 Å, 1 Ni at 2.07 Å, 3 Gd at 2.30–2.66 Å
Volume 115.4 Å³ per formula unit, formation energy -24.25 eV per formula unit

---

Co7O12
Space group P1 (No. 1), 19 atoms in the conventional cell
Cell: a = 4.816 Å, b = 4.820 Å, c = 9.429 Å, α = 79.27 °, β = 88.24 °, γ = 60.59 °
Co ×1 at 0.1755 0.9654 0.2498; neighbours 6 O at 1.84–1.95 Å
Co ×1 at 0.6096 0.9461 0.9720; neighbours 5 O at 1.79–2.06 Å
Co ×1 at 0.4607 0.7237 0.7509; neighbours 6 O at 1.82–1.89 Å
Co ×1 at 0.5462 0.3702 0.5230; neighbours 5 O at 1.84–2.14 Å
Co ×1 at 0.8462 0.6243 0.2586; neighbours 6 O at 1.87–1.93 Å
Co ×1 at 0.1272 0.3912 0.7486; neighbours 6 O at 1.83–1.87 Å
Co ×1 at 0.5079 0.2966 0.2419; neighbours 6 O at 1.84–1.94 Å
O ×1 at 0.2095 0.0072 0.8682; neighbours 3 Co at 1.84–2.05 Å
O ×1 at 0.1763 0.7113 0.6322; neighbours 3 Co at 1.82–2.14 Å
O ×1 at 0.5193 0.9260 0.3519; neighbours 3 Co at 1.85–1.87 Å
O ×1 at 0.5004 0.6927 0.1444; neighbours 4 Co at 1.87–2.06 Å
O ×1 at 0.8181 0.6528 0.8611; neighbours 3 Co at 1.79–1.89 Å
O ×1 at 0.7729 0.4666 0.6398; neighbours 3 Co at 1.84–1.86 Å
O ×1 at 0.2173 0.5742 0.3569; neighbours 4 Co at 1.88–1.99 Å
O ×1 at 0.1520 0.3426 0.1495; neighbours 3 Co at 1.84–1.88 Å
O ×1 at 0.4432 0.3722 0.8628; neighbours 3 Co at 1.85–1.89 Å
O ×1 at 0.4100 0.1110 0.6380; neighbours 3 Co at 1.84–1.87 Å
O ×1 at 0.8454 0.2491 0.3602; neighbours 4 Co at 1.88–2.04 Å
O ×1 at 0.8195 0.9982 0.1403; neighbours 4 Co at 1.88–2.02 Å
Volume 186.9 Å³ per formula unit, formation energy -18.83 eV per formula unit